# Relaxed crystal structure (calculated, from a machine-learned potential, ±0.03 eV per atom)

### CoF3
Space group P3_221 (No. 154), 12 atoms in the conventional cell
Cell: a = 5.357 Å, c = 6.537 Å
Co ×3; neighbours 6 F at 1.83–1.95 Å
F ×6; neighbours 2 Co at 1.83–1.95 Å
F ×3; neighbours 2 Co at 1.90 Å
Volume 54.2 Å³ per formula unit, formation energy -8.05 eV per formula unit